# Solid-state reactions, energies at 0 K (calculated, machine-learned potential)

2 Gd2Se3 + Hf3N4 = 4 GdN + 3 HfSe2   143 ± 13 kcal/mol
BeBr2 + CdF2 = BeF2 + CdBr2   -67 ± 1 kcal/mol
CaSe + BaBr2 = CaBr2 + BaSe   14 ± 3 kcal/mol
2 ZnSe + ZrCl4 = 2 ZnCl2 + ZrSe2   15 ± 6 kcal/mol
3 Rb2S + 2 NdI3 = 6 RbI + Nd2S3   -222 ± 9 kcal/mol
BaTe + ZnF2 = BaF2 + ZnTe   -37 ± 3 kcal/mol

3 KF + LuCl3 ⟶ 3 KCl + LuF3
Formation energies (kJ/mol): KF -568.1; LuCl3 -953.2; KCl -436.9; LuF3 -1683.2.
ΔE = 3×(-436.9) + 1×(-1683.2) − 3×(-568.1) − 1×(-953.2) ≈ -336 ± 7 kJ/mol

3 MgSe + Ga2S3 ⟶ 3 MgS + Ga2Se3
Formation energies (kJ/mol): MgSe -294; Ga2S3 -418; MgS -337; Ga2Se3 -358.
ΔE = 3×(-337) + 1×(-358) − 3×(-294) − 1×(-418) = -69 ± 30 kJ/mol

2 Y2Te3 + 3 HfCl4 ⟶ 4 YCl3 + 3 HfTe2
Formation energies (kJ/mol): Y2Te3 -811.76; HfCl4 -1003.13; YCl3 -1017.90; HfTe2 -286.63.
ΔE = 4×(-1017.90) + 3×(-286.63) − 2×(-811.76) − 3×(-1003.13) ≈ -299 ± 70 kJ/mol

3 Li2Se + 2 LaI3 ⟶ 6 LiI + La2Se3
Formation energies (kJ/mol): Li2Se -420.7; LaI3 -673.3; LiI -272.1; La2Se3 -1111.0.
ΔE = 6×(-272.1) + 1×(-1111.0) − 3×(-420.7) − 2×(-673.3) ≈ -135 ± 50 kJ/mol

2 Ag3N + Y2Te3 -> 3 Ag2Te + 2 YN   -6.93 ± 0.4 eV
Cs2Se + BeO -> Cs2O + BeSe   4.58 ± 0.15 eV

3 SrO + Nd2S3 ⟶ 3 SrS + Nd2O3   -71 ± 6 kcal/mol
2 Li2Te + ZrF4 ⟶ 4 LiF + ZrTe2   -39 ± 8 kcal/mol
3 Li2O + 2 YCl3 ⟶ 6 LiCl + Y2O3   -130 ± 7 kcal/mol
3 CdO + 2 GdBr3 ⟶ 3 CdBr2 + Gd2O3   -87 ± 5 kcal/mol
3 Na2Te + Al2Se3 ⟶ 3 Na2Se + Al2Te3   24 ± 10 kcal/mol
2 NaCl + Cs2Te ⟶ Na2Te + 2 CsCl   -7 ± 5 kcal/mol
3 K2S + Ga2Te3 ⟶ 3 K2Te + Ga2S3   -39 ± 10 kcal/mol
3 MgTe + Ga2O3 ⟶ 3 MgO + Ga2Te3   -69 ± 8 kcal/mol